Relaxed crystal structures (calculated, ±0.7 kcal/mol per atom)

MoW2Se4S2
Space group P-6m2 (No. 187), 9 atoms in the conventional cell
Cell: a = 3.234 Å, c = 27.854 Å
Mo ×1 at 0.6667 0.3333 0.5000
W ×2 at 0.3333 0.6667 0.2744
Se ×2 at 0.6667 0.3333 0.2139
Se ×2 at 0.6667 0.3333 0.6650
S ×2 at 0.3333 0.6667 0.5551
Volume 252.3 Å³ per formula unit, formation energy -147 kcal/mol

---

MoW3Se4S4
Space group P3m1 (No. 156), 12 atoms in the conventional cell
Cell: a = 3.212 Å, c = 34.063 Å
Mo ×1 at 0.3333 0.6667 0.1005
W ×1 at 0.3333 0.6667 0.4653
W ×1 at 0.6667 0.3333 0.2795
W ×1 at 0.6667 0.3333 0.6576
Se ×1 at 0.3333 0.6667 0.7073
Se ×1 at 0.6667 0.3333 0.4156
Se ×1 at 0.6667 0.3333 0.5151
Se ×1 at 0.3333 0.6667 0.6078
S ×1 at 0.3333 0.6667 0.3250
S ×1 at 0.6667 0.3333 0.0552
S ×1 at 0.6667 0.3333 0.1458
S ×1 at 0.3333 0.6667 0.2340
Volume 304.3 Å³ per formula unit, formation energy -207 kcal/mol

---

MoWSe2S2
Space group P-3m1 (No. 164), 12 atoms in the conventional cell
Cell: a = 3.208 Å, c = 33.654 Å
Mo ×2 at 0.3333 0.6667 0.7212
W ×2 at 0.3333 0.6667 0.0909
Se ×2 at 0.3333 0.6667 0.3289
Se ×2 at 0.6667 0.3333 0.7714
S ×2 at 0.3333 0.6667 0.9551
S ×2 at 0.6667 0.3333 0.1370
Volume 150.0 Å³ per formula unit, formation energy -110 kcal/mol